## Reaction energies between solids at 0 K (calculated)

Cs2Se + BeCl2 -> 2 CsCl + BeSe   -52 ± 4 kcal/mol
2 NaCl + Ag2Te -> Na2Te + 2 AgCl   67 ± 5 kcal/mol

---

4 GaN + 3 HfTe2 ⟶ 2 Ga2Te3 + Hf3N4
Formation energies (kcal/mol): GaN -31.5; HfTe2 -68.5; Ga2Te3 -47.1; Hf3N4 -284.7.
ΔE = 2×(-47.1) + 1×(-284.7) − 4×(-31.5) − 3×(-68.5) ≈ -47 ± 13 kcal/mol

3 CdBr2 + Nd2Te3 ⟶ 3 CdTe + 2 NdBr3
Formation energies (kcal/mol): CdBr2 -73.0; Nd2Te3 -198.7; CdTe -24.5; NdBr3 -201.2.
ΔE = 3×(-24.5) + 2×(-201.2) − 3×(-73.0) − 1×(-198.7) ≈ -58 ± 10 kcal/mol

3 ZnI2 + Sc2Se3 ⟶ 3 ZnSe + 2 ScI3
Formation energies (kcal/mol): ZnI2 -51.9; Sc2Se3 -227.1; ZnSe -42.6; ScI3 -119.8.
ΔE = 3×(-42.6) + 2×(-119.8) − 3×(-51.9) − 1×(-227.1) ≈ 15 ± 10 kcal/mol

6 LiBr + Lu2Se3 ⟶ 3 Li2Se + 2 LuBr3
Formation energies (kcal/mol): LiBr -82.4; Lu2Se3 -244.4; Li2Se -100.5; LuBr3 -183.6.
ΔE = 3×(-100.5) + 2×(-183.6) − 6×(-82.4) − 1×(-244.4) ≈ 70 ± 12 kcal/mol

3 BeS + 2 ScN ⟶ Be3N2 + Sc2S3
Formation energies (kcal/mol): BeS -61.6; ScN -98.5; Be3N2 -143.6; Sc2S3 -255.4.
ΔE = 1×(-143.6) + 1×(-255.4) − 3×(-61.6) − 2×(-98.5) ≈ -17 ± 8 kcal/mol

2 RbCl + BaTe ⟶ Rb2Te + BaCl2
Formation energies (kcal/mol): RbCl -104; BaTe -97; Rb2Te -81; BaCl2 -207.
ΔE = 1×(-81) + 1×(-207) − 2×(-104) − 1×(-97) = 17 ± 4 kcal/mol

2 LiBr + Na2O ⟶ Li2O + 2 NaBr
Formation energies (kcal/mol): LiBr -82.4; Na2O -98.9; Li2O -143.6; NaBr -84.9.
ΔE = 1×(-143.6) + 2×(-84.9) − 2×(-82.4) − 1×(-98.9) ≈ -50 ± 3 kcal/mol

BaBr2 + CdCl2 ⟶ BaCl2 + CdBr2
Formation energies (kcal/mol): BaBr2 -179; CdCl2 -94; BaCl2 -207; CdBr2 -73.
ΔE = 1×(-207) + 1×(-73) − 1×(-179) − 1×(-94) = -7 ± 1 kcal/mol